# Relaxed crystal structure (computed, from a machine-learned potential, ±0.03 eV/atom)

### MgZn2VWO6
Space group P1 (No. 1), 11 atoms in the conventional cell
Cell: a = 5.151 Å, b = 5.187 Å, c = 5.839 Å, α = 115.62 °, β = 90.47 °, γ = 119.69 °
Mg ×1 at 0.3534 0.7019 0.0456; neighbours 6 O at 2.02–2.12 Å
V ×1 at 0.5383 0.0617 0.5829; neighbours 6 O at 2.08–2.26 Å
Zn ×1 at 0.1907 0.3762 0.5487; neighbours 6 O at 2.05–2.15 Å
Zn ×1 at 0.7730 0.5372 0.2994; neighbours 3 O at 1.90 Å
W ×1 at 0.0125 0.0101 0.9986; neighbours 6 O at 1.95–2.19 Å
O ×1 at 0.7780 0.8989 0.2816; neighbours 2 Zn at 1.91–2.12 Å, 1 Mg at 2.06 Å, 1 W at 2.17 Å, 1 V at 2.26 Å
O ×1 at 0.2723 0.2092 0.8048; neighbours 1 W at 1.95 Å, 1 V at 2.09 Å, 1 Mg at 2.12 Å, 1 Zn at 2.15 Å
O ×1 at 0.6030 0.8480 0.7963; neighbours 1 W at 1.97 Å, 1 Zn at 2.08 Å, 1 Mg at 2.09 Å, 1 V at 2.11 Å
O ×1 at 0.9562 0.5419 0.7908; neighbours 1 Zn at 2.05 Å, 1 W at 2.05 Å, 1 Mg at 2.07 Å, 1 V at 2.08 Å
O ×1 at 0.1370 0.5268 0.2828; neighbours 2 Zn at 1.90–2.09 Å, 1 Mg at 2.02 Å, 1 W at 2.19 Å, 1 V at 2.26 Å
O ×1 at 0.3959 0.1598 0.2825; neighbours 2 Zn at 1.92–2.12 Å, 1 Mg at 2.06 Å, 1 W at 2.14 Å, 1 V at 2.23 Å
Volume 117.2 Å³ per formula unit, formation energy -1.956 eV/atom


# Relaxed crystal structures (±0.03 eV per atom)

MgZn2VWO6
Space group P1 (No. 1), 11 atoms in the conventional cell
Cell: a = 4.985 Å, b = 5.207 Å, c = 5.327 Å, α = 118.98 °, β = 101.59 °, γ = 97.19 °
Mg ×1 at 0.4896 0.4579 0.4563; neighbours 6 O at 2.04–2.20 Å
V ×1 at 0.5340 0.1240 0.8167; neighbours 6 O at 2.00–2.32 Å, 1 W at 2.43 Å
Zn ×1 at 0.0391 0.3509 0.6702; neighbours 5 O at 1.97–2.20 Å
Zn ×1 at 0.0004 0.6748 0.3042; neighbours 6 O at 2.03–2.26 Å
W ×1 at 0.9545 0.9784 0.9673; neighbours 6 O at 1.97–2.22 Å, 1 V at 2.43 Å
O ×1 at 0.7578 0.5495 0.8689; neighbours 2 Zn at 2.01–2.12 Å, 1 W at 2.08 Å, 1 Mg at 2.12 Å, 1 V at 2.21 Å
O ×1 at 0.2321 0.3412 0.0406; neighbours 1 W at 2.01 Å, 2 Zn at 2.04–2.26 Å, 1 Mg at 2.07 Å, 1 V at 2.19 Å
O ×1 at 0.2335 0.7435 0.7054; neighbours 2 Zn at 2.05 Å, 1 V at 2.07 Å, 1 Mg at 2.20 Å, 1 W at 2.22 Å
O ×1 at 0.2310 0.0829 0.3995; neighbours 2 Zn at 1.97–2.05 Å, 1 Mg at 2.05 Å, 1 W at 2.20 Å, 1 V at 2.32 Å
O ×1 at 0.7353 0.8572 0.5460; neighbours 1 V at 2.00 Å, 1 W at 2.02 Å, 1 Zn at 2.03 Å, 1 Mg at 2.05 Å
O ×1 at 0.7632 0.2486 0.2385; neighbours 1 W at 1.97 Å, 1 V at 2.04 Å, 1 Mg at 2.04 Å, 2 Zn at 2.20 Å
Volume 114.4 Å³ per formula unit, formation energy -21.98 eV per formula unit

MgY2V2O8
Space group C2 (No. 5), 26 atoms in the conventional cell
Cell: a = 6.386 Å, b = 10.130 Å, c = 6.134 Å, β = 121.31 °
Y ×2 at 0.5000 0.6524 0.5000; neighbours 8 O at 2.23–2.54 Å
Y ×2 at 0.5000 0.3692 0.0000; neighbours 8 O at 2.31–2.54 Å
Mg ×2 at 0.5000 0.3580 0.5000; neighbours 4 O at 1.93–1.95 Å
V ×2 at 0.5000 0.8814 0.0000; neighbours 4 O at 1.77–1.80 Å
V ×2 at 0.5000 0.0943 0.5000; neighbours 4 O at 1.73–1.89 Å
O ×4 at 0.7820 0.9662 0.2118; neighbours 1 V at 1.80 Å, 1 Mg at 1.93 Å, 2 Y at 2.46–2.54 Å
O ×4 at 0.7846 0.0216 0.6795; neighbours 1 V at 1.73 Å, 2 Y at 2.31–2.54 Å
O ×4 at 0.5860 0.2218 0.3360; neighbours 1 V at 1.89 Å, 1 Mg at 1.95 Å, 2 Y at 2.37–2.39 Å
O ×4 at 0.5945 0.7951 0.8157; neighbours 1 V at 1.77 Å, 2 Y at 2.23–2.35 Å
Volume 169.5 Å³ per formula unit, formation energy -40.10 eV per formula unit